## Crystal structure (computed, ±0.03 eV/atom)

LiCa2Nb3O10
Space group P2_1 (No. 4), 64 atoms in the conventional cell
Cell: a = 5.456 Å, b = 5.456 Å, c = 26.852 Å, β = 90.37 °
Li ×2 at 0.2402 0.7523 0.4903
Li ×2 at 0.2448 0.7440 0.9903
Ca ×2 at 0.0139 0.9941 0.3342
Ca ×2 at 0.0084 0.5109 0.8342
Ca ×2 at 0.4942 0.5126 0.3287
Ca ×2 at 0.4896 0.9913 0.8287
Nb ×2 at 0.0071 0.0000 0.5941
Nb ×2 at 0.0086 0.5158 0.2491
Nb ×2 at 0.0075 0.5000 0.0938
Nb ×2 at 0.4950 0.5121 0.5935
Nb ×2 at 0.4955 0.9879 0.0938
Nb ×2 at 0.5162 0.0083 0.2509
O ×2 at 0.0362 0.9663 0.5294
O ×2 at 0.0370 0.5326 0.0292
O ×2 at 0.0433 0.5613 0.3198
O ×2 at 0.0513 0.9328 0.8197
O ×2 at 0.1929 0.6872 0.7334
O ×2 at 0.1867 0.8062 0.2334
O ×2 at 0.2536 0.2647 0.3877
O ×2 at 0.2594 0.2525 0.6121
O ×2 at 0.2366 0.7682 0.4078
O ×2 at 0.2501 0.7539 0.6198
O ×2 at 0.2518 0.2360 0.8878
O ×2 at 0.2602 0.2486 0.1123
O ×2 at 0.2370 0.7319 0.9078
O ×2 at 0.2500 0.7453 0.1198
O ×2 at 0.3200 0.1796 0.7500
O ×2 at 0.3124 0.3122 0.2500
O ×2 at 0.4351 0.9505 0.3196
O ×2 at 0.4408 0.5410 0.8198
O ×2 at 0.4578 0.5458 0.5291
O ×2 at 0.4580 0.9543 0.0293
Volume 199.8 Å³ per formula unit, formation energy −3.044 eV/atom